CaZr4O9 polymorphs (computed, from a machine-learned potential, ±7 meV/atom)

A) P-1, 168.6 Å³ per formula unit, relative energy 0 meV/atom; a = 11.451 Å, b = 11.469 Å, c = 12.023 Å, α = 67.8 °, β = 67.6 °, γ = 78.7 °
   Ca: 8 O at 2.27–2.66 Å
   Zr: 6 to 8 O at 1.99–2.96 Å
   O: 2 to 4 Zr at 1.99–2.96 Å, 0 to 2 Ca at 2.27–2.66 Å

B) C2, 166.4 Å³ per formula unit, relative energy 99 meV/atom; a = 30.208 Å, b = 3.384 Å, c = 6.530 Å, β = 94.4 °
   Ca: 6 O at 2.26–3.09 Å
   Zr: 7 to 8 O at 2.02–2.78 Å
   O: 1 to 4 Zr at 2.02–2.78 Å, 0 to 4 Ca at 2.26–3.09 Å

Cd polymorphs

A) R-3m, 21.1 Å³ per formula unit, energy above the lowest 15 meV/atom; a = 3.187 Å, c = 7.207 Å
   Cd (0.000, 0.000, 0.000): 12 Cd at 3.03–3.19 Å

B) P6_3/mmc, 21.1 Å³ per formula unit, energy above the lowest 6 meV/atom; a = 2.969 Å, c = 11.055 Å
   Cd (0.000, 0.000, 0.000): 12 Cd at 2.97–3.25 Å
   Cd (0.333, 0.667, 0.250): 12 Cd at 2.97–3.25 Å

C) Fm-3m, 21.0 Å³ per formula unit, energy above the lowest 19 meV/atom; a = 4.383 Å
   Cd (0.000, 0.000, 0.000): 12 Cd at 3.10 Å

D) P6_3/mmc, 21.0 Å³ per formula unit, energy above the lowest 0 meV/atom; a = 2.966 Å, c = 5.515 Å
   Cd (0.333, 0.667, 0.250): 12 Cd at 2.97–3.25 Å

E) Im-3m, 21.5 Å³ per formula unit, energy above the lowest 82 meV/atom; a = 3.501 Å
   Cd (0.000, 0.000, 0.000): 14 Cd at 3.03–3.50 Å

Cd2H2SO6 polymorphs (±1.7 kcal/mol)

a) C2/c, 127.4 Å³ per formula unit, energy above the lowest 0.1 kcal/mol; a = 11.522 Å, b = 7.683 Å, c = 6.447 Å, β = 116.8 °
   Cd: 6 O at 2.19–2.40 Å
   H: 1 O at 0.97 Å
   S: 4 O at 1.47–1.48 Å
   O: 0 to 1 S at 1.47–1.48 Å, 1 to 3 Cd at 2.19–2.40 Å, 0 to 1 H at 0.97 Å
b) P2_1/c, 127.5 Å³ per formula unit, energy above the lowest 0.0 kcal/mol; a = 6.898 Å, b = 7.509 Å, c = 11.354 Å, β = 119.8 °
   Cd: 6 O at 2.19–2.44 Å
   H: 1 O at 0.97 Å
   S: 4 O at 1.47–1.48 Å
   O: 0 to 1 S at 1.47–1.48 Å, 1 to 3 Cd at 2.19–2.44 Å, 0 to 1 H at 0.97 Å